Crystal structures (computed, ±1.2 kcal/mol per atom)

CdP2O6
Space group Pbca (No. 61), 72 atoms in the conventional cell
Cell: a = 6.992 Å, b = 9.551 Å, c = 13.617 Å
Cd ×8; neighbours 6 O at 2.17–2.42 Å
P ×8; neighbours 4 O at 1.48–1.59 Å
P ×8; neighbours 4 O at 1.48–1.60 Å
O ×8; neighbours 2 P at 1.59 Å
O ×8; neighbours 2 P at 1.59 Å
O ×8; neighbours 1 P at 1.48 Å, 1 Cd at 2.17 Å
O ×8; neighbours 1 P at 1.50 Å, 2 Cd at 2.26–2.35 Å
O ×8; neighbours 1 P at 1.48 Å, 1 Cd at 2.21 Å
O ×8; neighbours 1 P at 1.50 Å, 2 Cd at 2.32–2.42 Å
Volume 113.7 Å³ per formula unit, formation energy -477 kcal/mol

---

CsAlF4
Space group Pnma (No. 62), 72 atoms in the conventional cell
Cell: a = 10.536 Å, b = 6.699 Å, c = 17.454 Å
Cs ×4; neighbours 14 F at 3.02–3.83 Å
Cs ×4; neighbours 13 F at 2.94–3.62 Å
Cs ×4; neighbours 13 F at 2.90–3.83 Å
Al ×4; neighbours 6 F at 1.74–1.87 Å
Al ×4; neighbours 6 F at 1.74–1.89 Å
Al ×4; neighbours 6 F at 1.77–1.80 Å
F ×8; neighbours 2 Al at 1.77–1.89 Å, 3 Cs at 3.23–3.79 Å
F ×8; neighbours 2 Al at 1.77–1.87 Å, 3 Cs at 3.07–3.83 Å
F ×8; neighbours 1 Al at 1.74 Å, 3 Cs at 3.02–3.27 Å
F ×8; neighbours 1 Al at 1.74 Å, 4 Cs at 3.04–3.61 Å
F ×4; neighbours 1 Al at 1.76 Å, 4 Cs at 2.90–3.36 Å
F ×4; neighbours 1 Al at 1.77 Å, 4 Cs at 2.94–3.37 Å
F ×4; neighbours 2 Al at 1.86 Å, 3 Cs at 3.52–3.83 Å
F ×4; neighbours 2 Al at 1.80 Å, 3 Cs at 3.41–3.80 Å
Volume 102.7 Å³ per formula unit, formation energy -511 kcal/mol

---

K3B6ClO10
Space group R3m (No. 160), 60 atoms in the conventional cell
Cell: a = 10.019 Å, c = 8.800 Å
K ×9; neighbours 6 O at 2.75–2.82 Å, 2 Cl at 3.24–3.31 Å
B ×9; neighbours 4 O at 1.45–1.52 Å
B ×9; neighbours 3 O at 1.36 Å
Cl ×3; neighbours 6 K at 3.24–3.31 Å
O ×18; neighbours 2 B at 1.36–1.46 Å, 2 K at 2.75 Å
O ×9; neighbours 2 B at 1.37–1.45 Å, 2 K at 2.82 Å
O ×3; neighbours 3 B at 1.52 Å
Volume 255.0 Å³ per formula unit, formation energy -1234 kcal/mol
Same arrangement of atoms: K3B6BrO10

---

AlP2S6
Space group C2 (No. 5), 18 atoms in the conventional cell
Cell: a = 5.821 Å, b = 10.068 Å, c = 6.607 Å, β = 107.33 °
Al ×2; neighbours 6 S at 2.43 Å
P ×4; neighbours 3 S at 2.01 Å, 1 P at 2.22 Å
S ×4; neighbours 1 P at 2.01 Å, 1 Al at 2.43 Å
S ×4; neighbours 1 P at 2.02 Å, 1 Al at 2.43 Å
S ×4; neighbours 1 P at 2.02 Å, 1 Al at 2.43 Å
Volume 184.8 Å³ per formula unit, formation energy -90 kcal/mol

---

MnPd3
Space group P6_3/mmc (No. 194), 8 atoms in the conventional cell
Cell: a = 5.500 Å, c = 4.470 Å
Mn ×2; neighbours 12 Pd at 2.74 Å
Pd ×6; neighbours 4 Mn at 2.74 Å, 8 Pd at 2.74–2.76 Å
Volume 58.6 Å³ per formula unit, formation energy -32 kcal/mol
Same arrangement of atoms: MgTb3, Ni3Al, CeY3, RuAg3

---

Ti5Al2C3
Space group R-3m (No. 166), 30 atoms in the conventional cell
Cell: a = 3.061 Å, c = 48.301 Å
Ti ×3; neighbours 6 C at 2.18 Å, 12 Ti at 2.95–3.06 Å
Ti ×6; neighbours 3 C at 2.07 Å, 3 Al at 2.88 Å, 9 Ti at 2.95–3.06 Å
Ti ×6; neighbours 3 C at 2.11 Å, 3 Al at 2.87 Å, 9 Ti at 2.90–3.06 Å
Al ×6; neighbours 6 Ti at 2.87 Å
C ×6; neighbours 6 Ti at 2.07–2.18 Å
C ×3; neighbours 6 Ti at 2.11 Å
Volume 130.6 Å³ per formula unit, formation energy -183 kcal/mol

---

AgC3N3O
Space group Pbca (No. 61), 64 atoms in the conventional cell
Cell: a = 7.968 Å, b = 11.571 Å, c = 10.088 Å
Ag ×8; neighbours 3 N at 2.23–2.34 Å, 1 O at 2.37 Å
C ×8; neighbours 1 N at 1.16 Å, 1 C at 1.42 Å
C ×8; neighbours 1 N at 1.16 Å, 1 C at 1.42 Å
C ×8; neighbours 1 N at 1.33 Å, 2 C at 1.42 Å
N ×8; neighbours 1 C at 1.16 Å, 1 Ag at 2.23 Å
N ×8; neighbours 1 O at 1.27 Å, 1 C at 1.33 Å, 1 Ag at 2.29 Å
N ×8; neighbours 1 C at 1.16 Å, 1 Ag at 2.34 Å
O ×8; neighbours 1 N at 1.27 Å, 1 Ag at 2.37 Å
Volume 116.3 Å³ per formula unit, formation energy 81 kcal/mol

---

Er2OsZn
Space group Fm-3m (No. 225), 16 atoms in the conventional cell
Cell: a = 6.827 Å
Er ×8; neighbours 4 Os at 2.96 Å, 4 Zn at 2.96 Å, 6 Er at 3.41 Å
Zn ×4; neighbours 8 Er at 2.96 Å
Os ×4; neighbours 8 Er at 2.96 Å
Volume 79.5 Å³ per formula unit, formation energy -29 kcal/mol
Same arrangement of atoms: Ac2TlSn, MgLu2Hg, Sc2AgAl

### NbCo2In
Space group Fm-3m (No. 225), 16 atoms in the conventional cell
Cell: a = 6.130 Å
Nb ×4 at 0.0000 0.5000 0.0000; neighbours 8 Co at 2.65 Å, 6 In at 3.06 Å
In ×4 at 0.0000 0.5000 0.5000; neighbours 8 Co at 2.65 Å, 6 Nb at 3.06 Å
Co ×8 at 0.7500 0.7500 0.2500; neighbours 4 In at 2.65 Å, 4 Nb at 2.65 Å, 6 Co at 3.06 Å
Volume 57.6 Å³ per formula unit, formation energy −19 kcal/mol

---

### Na3CoO3
Space group P2_1/c (No. 14), 28 atoms in the conventional cell
Cell: a = 6.057 Å, b = 7.531 Å, c = 10.736 Å, β = 124.00 °
Na ×4 at 0.1152 0.7357 0.2279; neighbours 5 O at 2.27–3.02 Å
Na ×4 at 0.4704 0.8410 0.5696; neighbours 4 O at 2.26–2.44 Å
Na ×4 at 0.7049 0.9683 0.9605; neighbours 5 O at 2.28–2.68 Å
Co ×4 at 0.7901 0.6465 0.8571; neighbours 3 O at 1.76 Å
O ×4 at 0.2504 0.4213 0.3128; neighbours 1 Co at 1.77 Å, 5 Na at 2.32–2.50 Å
O ×4 at 0.9350 0.2260 0.0073; neighbours 1 Co at 1.76 Å, 5 Na at 2.28–3.02 Å
O ×4 at 0.4790 0.1356 0.6230; neighbours 1 Co at 1.76 Å, 4 Na at 2.26–2.68 Å
Volume 101.5 Å³ per formula unit, formation energy −240 kcal/mol

---

### SmSb
Space group Fm-3m (No. 225), 8 atoms in the conventional cell
Cell: a = 6.244 Å
Sm ×4 at 0.0000 0.5000 0.0000; neighbours 6 Sb at 3.12 Å, 12 Sm at 4.42 Å
Sb ×4 at 0.0000 0.0000 0.0000; neighbours 6 Sm at 3.12 Å
Volume 60.9 Å³ per formula unit, formation energy −64 kcal/mol

---

### Rb2KTlCl6
Space group Fm-3m (No. 225), 40 atoms in the conventional cell
Cell: a = 10.847 Å
K ×4 at 0.0000 0.0000 0.5000; neighbours 6 Cl at 2.88 Å
Rb ×8 at 0.7500 0.2500 0.2500; neighbours 12 Cl at 3.84 Å
Tl ×4 at 0.5000 0.0000 0.5000; neighbours 6 Cl at 2.54 Å
Cl ×24 at 0.7342 0.0000 0.5000; neighbours 1 Tl at 2.54 Å, 1 K at 2.88 Å, 4 Rb at 3.84 Å
Volume 319.1 Å³ per formula unit, formation energy −390 kcal/mol

---

### Cs2W3S8O4
Space group P2_1 (No. 4), 34 atoms in the conventional cell
Cell: a = 7.119 Å, b = 18.494 Å, c = 7.267 Å, β = 110.41 °
Cs ×2 at 0.5146 0.8804 0.2373; neighbours 4 O at 3.06–3.37 Å, 9 S at 3.56–4.47 Å
Cs ×2 at 0.0359 0.6350 0.5672; neighbours 3 O at 3.29–3.49 Å, 9 S at 3.41–4.44 Å
W ×2 at 0.8381 0.8672 0.9120; neighbours 1 O at 1.87 Å, 4 S at 2.15–2.38 Å, 1 W at 2.80 Å
W ×2 at 0.3907 0.6507 0.1830; neighbours 4 S at 2.15–2.29 Å, 1 W at 2.84 Å
W ×2 at 0.7128 0.0056 0.7645; neighbours 2 O at 1.72–2.10 Å, 4 S at 2.36–2.70 Å, 2 W at 2.80–2.84 Å
S ×2 at 0.9116 0.7827 0.1286; neighbours 1 W at 2.15 Å, 3 Cs at 3.66–4.47 Å
S ×2 at 0.4974 0.7080 0.4595; neighbours 1 W at 2.16 Å, 3 Cs at 3.59–3.88 Å
S ×2 at 0.0583 0.9366 0.7987; neighbours 1 S at 2.09 Å, 2 W at 2.38–2.70 Å, 2 Cs at 3.82–4.44 Å
S ×2 at 0.5828 0.5508 0.1995; neighbours 2 W at 2.28–2.36 Å, 2 Cs at 3.74–4.35 Å
S ×2 at 0.9664 0.8371 0.6594; neighbours 1 S at 2.09 Å, 1 W at 2.38 Å, 2 Cs at 3.68–3.86 Å
S ×2 at 0.4019 0.7174 0.9441; neighbours 1 W at 2.15 Å, 2 Cs at 3.41–3.62 Å
S ×2 at 0.5181 0.8783 0.7287; neighbours 2 W at 2.21–2.70 Å, 2 Cs at 3.56–3.71 Å
S ×2 at 0.0734 0.6065 0.1131; neighbours 2 W at 2.29–2.38 Å, 2 Cs at 3.44–3.92 Å
O ×2 at 0.1783 0.9701 0.3813; neighbours 1 O at 1.21 Å, 2 Cs at 3.37–3.49 Å
O ×2 at 0.7750 0.5161 0.7138; neighbours 1 O at 1.21 Å, 2 Cs at 3.29–3.35 Å
O ×2 at 0.6722 0.0079 0.5164; neighbours 1 W at 1.72 Å, 2 Cs at 3.06–3.33 Å
O ×2 at 0.1692 0.4542 0.9605; neighbours 2 W at 1.87–2.10 Å, 1 Cs at 3.35 Å
Volume 448.4 Å³ per formula unit, formation energy −328 kcal/mol

---

### ReIr
Space group P-6m2 (No. 187), 2 atoms in the conventional cell
Cell: a = 2.742 Å, c = 4.360 Å
Re ×1 at 0.0000 0.0000 0.0000; neighbours 6 Ir at 2.69 Å, 6 Re at 2.74 Å
Ir ×1 at 0.3333 0.6667 0.5000; neighbours 6 Re at 2.69 Å, 6 Ir at 2.74 Å
Volume 28.4 Å³ per formula unit, formation energy −9 kcal/mol